# Relaxed crystal structures (computed, ±0.05 eV/atom)

Bi3Te4Cl5O10
Space group P1 (No. 1), 22 atoms in the conventional cell
Cell: a = 4.143 Å, b = 7.815 Å, c = 13.170 Å, α = 81.86 °, β = 89.30 °, γ = 74.85 °
Bi ×1; neighbours 6 O at 2.24–2.91 Å, 2 Cl at 2.65 Å
Bi ×1; neighbours 4 O at 2.18–2.32 Å, 4 Cl at 2.99–3.28 Å
Bi ×1; neighbours 4 O at 2.18–2.31 Å, 5 Cl at 2.99–3.37 Å
Te ×1; neighbours 4 O at 1.82–2.41 Å
Te ×1; neighbours 4 O at 1.82–2.41 Å
Te ×1; neighbours 4 O at 1.86–2.37 Å
Te ×1; neighbours 4 O at 1.86–2.37 Å
Cl ×1; neighbours 2 Bi at 3.07–3.28 Å
Cl ×1; neighbours 2 Bi at 3.11–3.24 Å
Cl ×1
Cl ×1; neighbours 3 Bi at 2.65–3.25 Å
Cl ×1; neighbours 4 Bi at 2.65–3.37 Å
O ×1; neighbours 3 Te at 1.98–2.41 Å
O ×1; neighbours 3 Te at 1.98–2.41 Å
O ×1; neighbours 1 Te at 1.82 Å, 1 Bi at 2.18 Å
O ×1; neighbours 1 Te at 1.82 Å, 1 Bi at 2.18 Å
O ×1; neighbours 1 Te at 1.91 Å, 2 Bi at 2.22–2.31 Å
O ×1; neighbours 1 Te at 1.91 Å, 2 Bi at 2.22–2.30 Å
O ×1; neighbours 1 Te at 1.86 Å, 2 Bi at 2.24–2.66 Å
O ×1; neighbours 1 Te at 1.86 Å, 2 Bi at 2.26–2.65 Å
O ×1; neighbours 2 Te at 1.95–2.37 Å, 2 Bi at 2.31–2.91 Å
O ×1; neighbours 2 Te at 1.95–2.37 Å, 2 Bi at 2.32–2.89 Å
Volume 407.3 Å³ per formula unit, formation energy -1.148 eV/atom

---

BaCaNi4O8
Space group P-31m (No. 162), 14 atoms in the conventional cell
Cell: a = 5.299 Å, c = 7.709 Å
Ba ×1; neighbours 12 O at 2.91–3.06 Å
Ca ×1; neighbours 6 O at 2.34 Å
Ni ×4; neighbours 4 O at 1.81–1.84 Å
O ×6; neighbours 2 Ni at 1.84 Å, 1 Ca at 2.34 Å, 1 Ba at 2.91 Å
O ×2; neighbours 2 Ni at 1.81 Å, 3 Ba at 3.06 Å
Volume 187.4 Å³ per formula unit, formation energy -1.521 eV/atom
Same arrangement of atoms: BaCaCu4O8, BaCaCo4O8, BaCaCr4O8, BaSrFe4O8

---

Mn2PO5
Space group P-1 (No. 2), 32 atoms in the conventional cell
Cell: a = 6.050 Å, b = 7.255 Å, c = 8.404 Å, α = 74.27 °, β = 88.43 °, γ = 80.48 °
Mn ×2; neighbours 6 O at 2.11–2.24 Å
Mn ×2; neighbours 6 O at 1.88–2.25 Å
Mn ×2; neighbours 6 O at 2.03–2.62 Å
Mn ×2; neighbours 6 O at 1.90–2.34 Å
P ×2; neighbours 4 O at 1.52–1.55 Å
P ×2; neighbours 4 O at 1.52–1.56 Å
O ×2; neighbours 1 P at 1.56 Å, 2 Mn at 1.97–2.24 Å
O ×2; neighbours 1 P at 1.55 Å, 2 Mn at 1.97–2.18 Å
O ×2; neighbours 1 P at 1.52 Å, 2 Mn at 2.11–2.22 Å
O ×2; neighbours 4 Mn at 1.88–2.29 Å
O ×2; neighbours 1 P at 1.52 Å, 2 Mn at 2.09–2.24 Å
O ×2; neighbours 4 Mn at 1.90–2.16 Å
O ×2; neighbours 1 P at 1.52 Å, 2 Mn at 2.12–2.34 Å
O ×2; neighbours 1 P at 1.55 Å, 2 Mn at 1.98–2.16 Å
O ×2; neighbours 1 P at 1.56 Å, 2 Mn at 1.96–2.25 Å
O ×2; neighbours 1 P at 1.52 Å, 2 Mn at 2.03–2.62 Å
Volume 87.5 Å³ per formula unit, formation energy -2.370 eV/atom

---

ZnFeMo12S16
Space group R-3 (No. 148), 90 atoms in the conventional cell
Cell: a = 9.321 Å, c = 21.042 Å
Zn ×3; neighbours 2 S at 2.26 Å
Fe ×3; neighbours 2 S at 2.28 Å
Mo ×18; neighbours 5 S at 2.41–2.50 Å, 4 Mo at 2.69–2.74 Å
Mo ×18; neighbours 5 S at 2.41–2.48 Å, 4 Mo at 2.69–2.74 Å
S ×6; neighbours 1 Zn at 2.26 Å, 3 Mo at 2.43 Å
S ×6; neighbours 1 Fe at 2.28 Å, 3 Mo at 2.42 Å
S ×18; neighbours 4 Mo at 2.41–2.50 Å
S ×18; neighbours 4 Mo at 2.41–2.48 Å
Volume 527.8 Å³ per formula unit, formation energy -0.714 eV/atom

---

FeH7C3NO6
Space group C2 (No. 5), 72 atoms in the conventional cell
Cell: a = 12.276 Å, b = 7.405 Å, c = 8.374 Å, β = 91.73 °
Fe ×4; neighbours 6 O at 2.08–2.16 Å
H ×4; neighbours 1 C at 1.09 Å
H ×2; neighbours 1 C at 1.10 Å
H ×4; neighbours 1 C at 1.10 Å
H ×2; neighbours 1 C at 1.09 Å
H ×4; neighbours 1 N at 1.03 Å
H ×4; neighbours 1 N at 1.02 Å
H ×4; neighbours 1 N at 1.03 Å
H ×4; neighbours 1 N at 1.03 Å
C ×4; neighbours 1 H at 1.09 Å, 2 O at 1.26 Å
C ×2; neighbours 1 H at 1.10 Å, 2 O at 1.26 Å
C ×4; neighbours 1 H at 1.10 Å, 2 O at 1.26 Å
C ×2; neighbours 1 H at 1.09 Å, 2 O at 1.26 Å
N ×4; neighbours 4 H at 1.02 Å
O ×4; neighbours 1 C at 1.26 Å, 1 Fe at 2.15 Å
O ×4; neighbours 1 C at 1.26 Å, 1 Fe at 2.08 Å
O ×4; neighbours 1 C at 1.26 Å, 1 Fe at 2.15 Å
O ×4; neighbours 1 C at 1.26 Å, 1 Fe at 2.15 Å
O ×4; neighbours 1 C at 1.26 Å, 1 Fe at 2.16 Å
O ×4; neighbours 1 C at 1.26 Å, 1 Fe at 2.09 Å
Volume 190.2 Å³ per formula unit, formation energy -0.929 eV/atom

---

MgNi2S4
Space group Fd-3m (No. 227), 56 atoms in the conventional cell
Cell: a = 9.884 Å
Mg ×8; neighbours 4 S at 2.40 Å
Ni ×16; neighbours 6 S at 2.33 Å
S ×32; neighbours 3 Ni at 2.33 Å, 1 Mg at 2.40 Å
Volume 120.7 Å³ per formula unit, formation energy -0.637 eV/atom
Same arrangement of atoms: MgTm2Se4, CdCo2O4, CuV2S4, CdY2S4

---

TmAsSe
Space group Pnma (No. 62), 12 atoms in the conventional cell
Cell: a = 17.040 Å, b = 3.843 Å, c = 3.872 Å
Tm ×4; neighbours 5 Se at 2.84–2.95 Å, 4 As at 3.00–3.08 Å
As ×4; neighbours 2 As at 2.56 Å, 4 Tm at 3.00–3.08 Å
Se ×4; neighbours 5 Tm at 2.84–2.95 Å
Volume 63.4 Å³ per formula unit, formation energy -1.632 eV/atom

---

NaAl3H2Si3O12
Space group Cc (No. 9), 84 atoms in the conventional cell
Cell: a = 5.150 Å, b = 8.920 Å, c = 19.308 Å, β = 90.08 °
Na ×4; neighbours 5 O at 2.30–2.76 Å
Al ×4; neighbours 6 O at 1.84–1.99 Å
Al ×4; neighbours 6 O at 1.84–1.97 Å
Al ×4; neighbours 4 O at 1.73 Å
Si ×4; neighbours 4 O at 1.60–1.62 Å
Si ×4; neighbours 4 O at 1.61–1.65 Å
Si ×4; neighbours 4 O at 1.61–1.63 Å
H ×4; neighbours 1 O at 0.96 Å
H ×4; neighbours 1 O at 0.96 Å
O ×4; neighbours 1 Si at 1.62 Å, 1 Al at 1.73 Å, 1 Na at 2.30 Å
O ×4; neighbours 2 Si at 1.62 Å, 1 Na at 2.41 Å
O ×4; neighbours 1 Si at 1.62 Å, 1 Al at 1.74 Å, 1 Na at 2.36 Å
O ×4; neighbours 2 Si at 1.61 Å
O ×4; neighbours 1 Si at 1.65 Å, 2 Al at 1.91 Å
O ×4; neighbours 1 Si at 1.61 Å, 2 Al at 1.94–1.97 Å
O ×4; neighbours 3 Al at 1.74–1.84 Å
O ×4; neighbours 1 Si at 1.60 Å, 2 Al at 1.95–1.99 Å
O ×4; neighbours 1 Si at 1.61 Å, 1 Al at 1.75 Å, 1 Na at 2.34 Å
O ×4; neighbours 2 Si at 1.62 Å, 1 Na at 2.76 Å
O ×4; neighbours 1 H at 0.96 Å, 2 Al at 1.87 Å
O ×4; neighbours 1 H at 0.96 Å, 2 Al at 1.93 Å
Volume 221.7 Å³ per formula unit, formation energy -2.963 eV/atom